Crystal structure (computed, ±0.03 eV per atom)

C2NClO
Space group P-1 (No. 2), 10 atoms in the conventional cell
Cell: a = 3.829 Å, b = 6.238 Å, c = 7.425 Å, α = 97.12 °, β = 92.13 °, γ = 101.20 °
C ×2 at 0.9328 0.2994 0.6849
C ×2 at 0.1581 0.4956 0.7888
N ×2 at 0.3309 0.6514 0.8725
Cl ×2 at 0.0065 0.0590 0.7564
O ×2 at 0.7209 0.3095 0.5663
Volume 86.2 Å³ per formula unit, formation energy -0.44 eV per formula unit

Crystal structures (±0.05 eV per atom)

### LiB6C
Space group Amm2 (No. 38), 32 atoms in the conventional cell
Cell: a = 4.685 Å, b = 8.960 Å, c = 5.630 Å
Li ×4 at 0.0000 0.2067 0.6796
B ×4 at 0.6829 0.0000 0.7426
B ×8 at 0.8065 0.4017 0.5001
B ×4 at 0.3166 0.0000 0.2563
B ×4 at 0.5000 0.6697 0.3368
B ×4 at 0.5000 0.6693 0.6618
C ×4 at 0.8537 0.0000 0.4980
Volume 59.1 Å³ per formula unit, formation energy -2.15 eV per formula unit

### Li9Co5Mn2O16
Space group Cm (No. 8), 64 atoms in the conventional cell
Cell: a = 14.825 Å, b = 2.810 Å, c = 12.744 Å, β = 92.55 °
Li ×2 at 0.0623 0.5000 0.2141
Li ×2 at 0.1848 0.5000 0.5567
Li ×2 at 0.3116 0.5000 0.9301
Li ×2 at 0.4337 0.5000 0.3197
Li ×2 at 0.0648 0.0000 0.6833
Li ×2 at 0.1867 0.0000 0.0696
Li ×2 at 0.3075 0.0000 0.4498
Li ×2 at 0.4437 0.0000 0.7990
Li ×2 at 0.1186 0.0000 0.3853
Mn ×2 at 0.0063 0.0000 0.9939
Mn ×2 at 0.3735 0.0000 0.1269
Co ×2 at 0.2536 0.0000 0.7462
Co ×2 at 0.4996 0.0000 0.4999
Co ×2 at 0.1293 0.5000 0.8642
Co ×2 at 0.2365 0.5000 0.2720
Co ×2 at 0.3759 0.5000 0.6248
O ×2 at 0.0942 0.5000 0.0103
O ×2 at 0.2219 0.5000 0.4083
O ×2 at 0.3409 0.5000 0.7687
O ×2 at 0.4588 0.5000 0.1558
O ×2 at 0.0814 0.0000 0.5317
O ×2 at 0.2158 0.0000 0.8880
O ×2 at 0.3380 0.0000 0.2623
O ×2 at 0.4622 0.0000 0.6448
O ×2 at 0.0227 0.5000 0.3630
O ×2 at 0.1677 0.5000 0.7244
O ×2 at 0.2932 0.5000 0.0878
O ×2 at 0.4114 0.5000 0.4826
O ×2 at 0.0432 0.0000 0.8358
O ×2 at 0.1552 0.0000 0.2175
O ×2 at 0.2894 0.0000 0.6047
O ×2 at 0.4166 0.0000 0.9785
Volume 265.2 Å³ per formula unit, formation energy -58.87 eV per formula unit

### TmCuAl
Space group Imma (No. 74), 12 atoms in the conventional cell
Cell: a = 5.358 Å, b = 5.390 Å, c = 7.396 Å
Tm ×4 at 0.5000 0.7500 0.3767
Al ×4 at 0.0000 0.5000 0.5000
Cu ×4 at 0.7500 0.2500 0.2500
Volume 53.4 Å³ per formula unit, formation energy -1.24 eV per formula unit